## Relaxed crystal structure (computed, ±3 kJ/mol per atom)

CoMn2O6
Space group Cmce (No. 64), 36 atoms in the conventional cell
Cell: a = 8.518 Å, b = 4.899 Å, c = 8.962 Å
Mn ×8 at 0.1666 0.0000 0.5000
Co ×4 at 0.0000 0.5000 0.5000
O ×8 at 0.0000 0.3304 0.1057
O ×16 at 0.1653 0.3352 0.3941
Volume 93.5 Å³ per formula unit, formation energy -1274 kJ/mol

## Relaxed crystal structure (±0.03 eV per atom)

### Co3MnO8
Space group P4_332 (No. 212), 48 atoms in the conventional cell
Cell: a = 7.896 Å
Mn ×4 at 0.1250 0.8750 0.3750
Co ×12 at 0.1237 0.1263 0.6250
O ×24 at 0.1108 0.1147 0.3891
O ×8 at 0.1115 0.6115 0.8885
Volume 123.1 Å³ per formula unit, formation energy -12.95 eV per formula unit